Relaxed crystal structure (calculated, from a machine-learned potential, ±5 kJ/mol per atom)

YbPmAg2
Space group Fm-3m (No. 225), 16 atoms in the conventional cell
Cell: a = 7.308 Å
Yb ×4 at 0.0000 0.0000 0.0000; neighbours 8 Ag at 3.16 Å, 6 Pm at 3.65 Å
Pm ×4 at 0.0000 0.0000 0.5000; neighbours 8 Ag at 3.16 Å, 6 Yb at 3.65 Å
Ag ×8 at 0.7500 0.7500 0.2500; neighbours 4 Pm at 3.16 Å, 4 Yb at 3.16 Å
Volume 97.6 Å³ per formula unit, formation energy -105 kJ/mol


Relaxed crystal structure (±0.05 eV/atom)

Pr3Ag
Space group I4/mmm (No. 139), 8 atoms in the conventional cell
Cell: a = 4.706 Å, c = 10.168 Å
Pr ×4 at 0.5000 0.0000 0.7500
Pr ×2 at 0.5000 0.5000 0.0000
Ag ×2 at 0.5000 0.5000 0.5000
Volume 112.6 Å³ per formula unit, formation energy 0.015 eV/atom
Same arrangement of atoms: Ta3Pd